Relaxed crystal structures (calculated, machine-learned potential, ±0.05 eV/atom)

CoPd3
Space group Pm-3m (No. 221), 4 atoms in the conventional cell
Cell: a = 3.818 Å
Co ×1 at 0.5000 0.5000 0.5000
Pd ×3 at 0.5000 0.0000 0.0000
Volume 55.7 Å³ per formula unit, formation energy -0.034 eV/atom

Co2PdTa4Se12
Space group C2/m (No. 12), 38 atoms in the conventional cell
Cell: a = 12.940 Å, b = 3.410 Å, c = 19.098 Å, β = 108.63 °
Ta ×4 at 0.8781 0.5000 0.8502
Ta ×4 at 0.7570 0.5000 0.5951
Co ×4 at 0.7733 0.0000 0.7176
Pd ×2 at 0.0000 0.0000 0.0000
Se ×4 at 0.5372 0.5000 0.8831
Se ×4 at 0.3799 0.0000 0.3918
Se ×4 at 0.3704 0.5000 0.5473
Se ×4 at 0.6858 0.5000 0.7646
Se ×4 at 0.8071 0.0000 0.9265
Se ×4 at 0.4058 0.0000 0.7195
Volume 399.3 Å³ per formula unit, formation energy -0.792 eV/atom

CoPd2Te2
Space group Ibam (No. 72), 20 atoms in the conventional cell
Cell: a = 6.260 Å, b = 10.982 Å, c = 5.201 Å
Co ×4 at 0.5000 0.5000 0.7500
Te ×8 at 0.7197 0.3542 0.5000
Pd ×8 at 0.3662 0.1052 0.0000
Volume 89.4 Å³ per formula unit, formation energy -0.358 eV/atom

Pm2RuCo
Space group Fm-3m (No. 225), 16 atoms in the conventional cell
Cell: a = 6.860 Å
Pm ×8 at 0.7500 0.2500 0.7500
Co ×4 at 0.5000 0.5000 0.5000
Ru ×4 at 0.5000 0.5000 0.0000
Volume 80.7 Å³ per formula unit, formation energy -0.124 eV/atom

Pr5Co2
Space group C2/c (No. 15), 28 atoms in the conventional cell
Cell: a = 16.449 Å, b = 6.474 Å, c = 7.047 Å, β = 95.57 °
Pr ×8 at 0.0938 0.8890 0.4115
Pr ×8 at 0.2154 0.4288 0.3197
Pr ×4 at 0.0000 0.4231 0.2500
Co ×8 at 0.1102 0.7098 0.0762
Volume 186.7 Å³ per formula unit, formation energy -0.101 eV/atom

PrCo2
Space group Fd-3m (No. 227), 24 atoms in the conventional cell, origin choice 2
Cell: a = 7.278 Å
Pr ×8 at 0.1250 0.1250 0.1250
Co ×16 at 0.2500 0.7500 0.0000
Volume 48.2 Å³ per formula unit, formation energy -0.105 eV/atom

Pr5Co19
Space group R-3m (No. 166), 72 atoms in the conventional cell
Cell: a = 5.033 Å, c = 48.372 Å
Pr ×3 at 0.3333 0.6667 0.6667
Pr ×6 at 0.0000 0.0000 0.9205
Pr ×6 at 0.0000 0.0000 0.8470
Co ×3 at 0.6667 0.3333 0.8333
Co ×6 at 0.0000 0.0000 0.7486
Co ×6 at 0.0000 0.0000 0.6666
Co ×6 at 0.6667 0.3333 0.9185
Co ×18 at 0.9971 0.4985 0.8777
Co ×18 at 0.0004 0.5002 0.9593
Volume 353.7 Å³ per formula unit, formation energy -0.074 eV/atom

PrCoSb3
Space group Pbcm (No. 57), 40 atoms in the conventional cell
Cell: a = 12.644 Å, b = 6.092 Å, c = 12.043 Å
Pr ×4 at 0.3045 0.7260 0.2500
Pr ×4 at 0.7000 0.7500 0.5000
Co ×8 at 0.0974 0.5395 0.6358
Sb ×4 at 0.9420 0.3920 0.7500
Sb ×4 at 0.7786 0.2500 0.5000
Sb ×4 at 0.9725 0.7500 0.0000
Sb ×8 at 0.4974 0.9871 0.1241
Sb ×4 at 0.7854 0.7335 0.2500
Volume 115.9 Å³ per formula unit, formation energy -0.706 eV/atom

---

CrCoSi
Space group Pnma (No. 62), 12 atoms in the conventional cell
Cell: a = 5.774 Å, b = 3.625 Å, c = 6.737 Å
Cr ×4 at 0.5255 0.7500 0.1796; neighbours 5 Si at 2.47–2.55 Å, 6 Co at 2.65–2.74 Å, 4 Cr at 3.04 Å
Co ×4 at 0.6472 0.7500 0.5587; neighbours 4 Si at 2.24 Å, 2 Co at 2.61 Å, 6 Cr at 2.65–2.74 Å
Si ×4 at 0.7641 0.7500 0.8761; neighbours 4 Co at 2.24 Å, 5 Cr at 2.47–2.55 Å
Volume 35.3 Å³ per formula unit, formation energy −0.329 eV/atom

Cr2CoTe4
Space group C2/m (No. 12), 14 atoms in the conventional cell
Cell: a = 13.367 Å, b = 3.954 Å, c = 6.773 Å, β = 119.75 °
Cr ×4 at 0.7445 0.0000 0.7281; neighbours 6 Te at 2.68–2.77 Å, 1 Co at 2.97 Å
Co ×2 at 0.5000 0.5000 0.0000; neighbours 6 Te at 2.65–2.69 Å, 2 Cr at 2.97 Å
Te ×4 at 0.8848 0.0000 0.5495; neighbours 1 Co at 2.65 Å, 3 Cr at 2.68 Å
Te ×4 at 0.6262 0.0000 0.9648; neighbours 2 Co at 2.69 Å, 3 Cr at 2.75 Å
Volume 155.4 Å³ per formula unit, formation energy −0.284 eV/atom

ZrCrCo
Space group Amm2 (No. 38), 24 atoms in the conventional cell
Cell: a = 8.295 Å, b = 5.000 Å, c = 8.415 Å
Zr ×4 at 0.1835 0.0000 0.6696; neighbours 7 Co at 2.82–2.94 Å, 5 Cr at 2.93–2.98 Å, 4 Zr at 2.99–3.05 Å
Zr ×4 at 0.3088 0.0000 0.3359; neighbours 5 Co at 2.84–2.92 Å, 7 Cr at 2.91–2.96 Å, 4 Zr at 2.99–3.17 Å
Cr ×2 at 0.0000 0.0000 0.1593; neighbours 6 Co at 2.41–2.46 Å, 6 Zr at 2.93–2.96 Å
Cr ×4 at 0.5000 0.7535 0.5868; neighbours 4 Cr at 2.40–2.54 Å, 2 Co at 2.57 Å, 6 Zr at 2.91–2.98 Å
Cr ×2 at 0.5000 0.0000 0.8309; neighbours 4 Cr at 2.40–2.50 Å, 2 Co at 2.57 Å, 6 Zr at 2.96 Å
Co ×4 at 0.2442 0.0000 0.0041; neighbours 4 Cr at 2.41–2.57 Å, 2 Co at 2.52 Å, 6 Zr at 2.84–2.92 Å
Co ×4 at 0.0000 0.2467 0.4084; neighbours 2 Cr at 2.43–2.46 Å, 4 Co at 2.47–2.53 Å, 6 Zr at 2.82–2.94 Å
Volume 43.6 Å³ per formula unit, formation energy −0.182 eV/atom

CsCoCuF6
Space group C2/c (No. 15), 36 atoms in the conventional cell
Cell: a = 10.110 Å, b = 10.415 Å, c = 7.054 Å, β = 132.84 °
Cs ×4 at 0.0000 0.1270 0.2500; neighbours 18 F at 2.99–3.85 Å
Co ×4 at 0.2500 0.7500 0.5000; neighbours 6 F at 1.82–1.96 Å
Cu ×4 at 0.0000 0.5000 0.5000; neighbours 6 F at 1.91–2.20 Å
F ×4 at 0.0000 0.1879 0.7500; neighbours 2 Co at 1.96 Å, 3 Cs at 3.28–3.58 Å
F ×4 at 0.0000 0.5692 0.7500; neighbours 2 Cu at 1.91 Å, 3 Cs at 3.16–3.76 Å
F ×8 at 0.1958 0.3875 0.1274; neighbours 1 Cu at 1.92 Å, 1 Co at 1.96 Å, 3 Cs at 3.23–3.79 Å
F ×8 at 0.2087 0.3549 0.7579; neighbours 1 Co at 1.82 Å, 1 Cu at 2.20 Å, 3 Cs at 2.99–3.85 Å
Volume 136.1 Å³ per formula unit, formation energy −2.291 eV/atom

Cs2CoCu3F10
Space group P-1 (No. 2), 16 atoms in the conventional cell
Cell: a = 6.497 Å, b = 6.610 Å, c = 7.161 Å, α = 63.60 °, β = 63.71 °, γ = 68.36 °
Cs ×2 at 0.3944 0.3755 0.3722; neighbours 13 F at 2.84–3.91 Å
Co ×1 at 0.0000 0.0000 0.5000; neighbours 6 F at 1.98–2.07 Å
Cu ×1 at 0.5000 0.0000 0.0000; neighbours 4 F at 1.88–1.95 Å
Cu ×1 at 0.0000 0.5000 0.0000; neighbours 4 F at 1.87 Å
Cu ×1 at 0.0000 0.0000 0.0000; neighbours 4 F at 1.88–1.90 Å
F ×2 at 0.7505 0.7410 0.0773; neighbours 2 Cu at 1.89–1.95 Å, 2 Cs at 3.30–3.40 Å
F ×2 at 0.9022 0.9383 0.3086; neighbours 1 Cu at 1.90 Å, 1 Co at 1.98 Å, 3 Cs at 2.84–3.91 Å
F ×2 at 0.3412 0.9474 0.3047; neighbours 1 Cu at 1.88 Å, 1 Co at 2.03 Å, 3 Cs at 3.05–3.49 Å
F ×2 at 0.0422 0.6547 0.6981; neighbours 1 Cu at 1.87 Å, 1 Co at 2.07 Å, 3 Cs at 3.17–3.41 Å
F ×2 at 0.7209 0.2245 0.9909; neighbours 1 Cu at 1.88 Å, 2 Cs at 2.91–2.95 Å
Volume 241.2 Å³ per formula unit, formation energy −2.276 eV/atom

CsCoF4
Space group I4/mcm (No. 140), 120 atoms in the conventional cell
Cell: a = 12.473 Å, c = 12.810 Å
Cs ×4 at 0.5000 0.5000 0.2500; neighbours 16 F at 3.12–3.76 Å
Cs ×16 at 0.8386 0.6614 0.1769; neighbours 13 F at 2.88–3.68 Å
Co ×4 at 0.0000 0.5000 0.5000; neighbours 6 F at 1.81–1.95 Å
Co ×16 at 0.5769 0.7082 0.0000; neighbours 6 F at 1.82–2.00 Å
F ×16 at 0.0026 0.6564 0.5000; neighbours 2 Co at 1.95 Å, 2 Cs at 3.01 Å
F ×16 at 0.0667 0.8562 0.5000; neighbours 2 Co at 1.95 Å, 4 Cs at 3.53–3.76 Å
F ×32 at 0.7095 0.4200 0.1418; neighbours 1 Co at 1.82 Å, 4 Cs at 3.00–3.44 Å
F ×8 at 0.7206 0.7794 0.0000; neighbours 2 Co at 2.00 Å, 2 Cs at 3.08 Å
F ×8 at 0.0000 0.5000 0.1412; neighbours 1 Co at 1.81 Å, 4 Cs at 2.88–3.68 Å
Volume 99.7 Å³ per formula unit, formation energy −2.483 eV/atom

CsCoF3
Space group R-3m (No. 166), 45 atoms in the conventional cell
Cell: a = 6.145 Å, c = 22.497 Å
Cs ×6 at 0.3333 0.6667 0.4529; neighbours 12 F at 3.09–3.22 Å
Cs ×3 at 0.3333 0.6667 0.6667; neighbours 12 F at 3.07–3.14 Å
Co ×6 at 0.0000 0.0000 0.6213; neighbours 6 F at 2.05–2.07 Å
Co ×3 at 0.0000 0.0000 0.5000; neighbours 6 F at 2.03 Å
F ×18 at 0.8563 0.7126 0.4405; neighbours 2 Co at 2.03–2.07 Å, 4 Cs at 3.09–3.14 Å
F ×9 at 0.1667 0.3333 0.3333; neighbours 2 Co at 2.05 Å, 4 Cs at 3.07–3.22 Å
Volume 81.7 Å³ per formula unit, formation energy −2.636 eV/atom

Cs7Co4F15
Space group P2_1/c (No. 14), 52 atoms in the conventional cell
Cell: a = 7.836 Å, b = 10.850 Å, c = 11.534 Å, β = 92.88 °
Cs ×4 at 0.6613 0.6544 0.3040; neighbours 10 F at 2.95–3.13 Å
Cs ×4 at 0.8309 0.9961 0.1675; neighbours 10 F at 3.03–3.35 Å
Cs ×4 at 0.9974 0.8191 0.5281; neighbours 8 F at 2.89–3.10 Å
Cs ×2 at 0.5000 0.5000 0.0000; neighbours 10 F at 3.02–3.28 Å
Co ×4 at 0.7617 0.1716 0.7282; neighbours 6 F at 1.98–2.13 Å
Co ×4 at 0.4241 0.8371 0.0706; neighbours 6 F at 1.97–2.10 Å
F ×4 at 0.8118 0.0912 0.8952; neighbours 2 Co at 2.06–2.13 Å, 4 Cs at 3.00–3.30 Å
F ×4 at 0.9904 0.2487 0.7218; neighbours 1 Co at 1.98 Å, 5 Cs at 2.95–3.23 Å
F ×4 at 0.1673 0.9757 0.3581; neighbours 1 Co at 1.98 Å, 5 Cs at 2.92–3.35 Å
F ×4 at 0.6692 0.2357 0.0822; neighbours 2 Co at 2.03–2.06 Å, 4 Cs at 3.03–3.28 Å
F ×4 at 0.6729 0.1893 0.3347; neighbours 2 Co at 2.09–2.10 Å, 4 Cs at 2.96–3.15 Å
F ×4 at 0.3494 0.2626 0.4440; neighbours 1 Co at 1.97 Å, 5 Cs at 2.89–3.14 Å
F ×4 at 0.4786 0.6015 0.7408; neighbours 2 Co at 2.08–2.10 Å, 4 Cs at 3.02–3.18 Å
F ×2 at 0.5000 0.0000 0.0000; neighbours 2 Co at 2.05 Å, 4 Cs at 3.13–3.16 Å
Volume 489.7 Å³ per formula unit, formation energy −2.719 eV/atom

---

### K2Co3H4P4O16
Space group P2_1/c (No. 14), 58 atoms in the conventional cell
Cell: a = 9.064 Å, b = 8.051 Å, c = 9.196 Å, β = 99.15 °
K ×4 at 0.5767 0.2748 0.9784; neighbours 8 O at 2.66–3.24 Å
Co ×2 at 0.0000 0.5000 0.0000; neighbours 6 O at 2.07–2.19 Å
Co ×4 at 0.1352 0.3594 0.4977; neighbours 6 O at 2.03–2.15 Å
P ×4 at 0.8988 0.3020 0.7095; neighbours 4 O at 1.51–1.62 Å
P ×4 at 0.3035 0.4316 0.2347; neighbours 4 O at 1.50–1.64 Å
H ×4 at 0.7825 0.4714 0.2652; neighbours 1 O at 0.98 Å
H ×4 at 0.6224 0.5090 0.2951; neighbours 1 O at 0.98 Å
O ×4 at 0.1803 0.3722 0.1129; neighbours 1 P at 1.53 Å, 2 Co at 2.07–2.15 Å
O ×4 at 0.8637 0.3642 0.1362; neighbours 1 P at 1.51 Å, 1 Co at 2.19 Å, 1 K at 2.86 Å
O ×4 at 0.9613 0.4262 0.6116; neighbours 1 P at 1.51 Å, 2 Co at 2.10–2.12 Å
O ×4 at 0.9905 0.2951 0.8627; neighbours 1 P at 1.52 Å, 2 Co at 2.07 Å
O ×4 at 0.7382 0.3746 0.7348; neighbours 2 P at 1.62–1.64 Å, 2 K at 2.84–2.98 Å
O ×4 at 0.4545 0.4431 0.1881; neighbours 1 P at 1.50 Å, 3 K at 2.73–3.24 Å
O ×4 at 0.2737 0.4969 0.6562; neighbours 2 H at 0.98 Å, 1 Co at 2.08 Å, 1 K at 2.98 Å
O ×4 at 0.3052 0.3423 0.3794; neighbours 1 P at 1.51 Å, 1 Co at 2.03 Å, 1 K at 2.66 Å
Volume 331.3 Å³ per formula unit, formation energy -2.078 eV/atom

### K2CoFeC6N6
Space group Fm-3m (No. 225), 64 atoms in the conventional cell
Cell: a = 10.295 Å
K ×8 at 0.7500 0.7500 0.2500
Fe ×4 at 0.5000 0.5000 0.5000; neighbours 6 C at 1.88 Å
Co ×4 at 0.0000 0.0000 0.0000; neighbours 6 N at 2.09 Å
C ×24 at 0.5000 0.8170 0.0000; neighbours 1 N at 1.17 Å, 1 Fe at 1.88 Å
N ×24 at 0.7034 0.5000 0.0000; neighbours 1 C at 1.17 Å, 1 Co at 2.09 Å
Volume 272.8 Å³ per formula unit, formation energy -0.085 eV/atom

### Li7Co3Mn2O12
Space group P-1 (No. 2), 24 atoms in the conventional cell
Cell: a = 5.600 Å, b = 5.685 Å, c = 7.445 Å, α = 100.79 °, β = 100.99 °, γ = 119.19 °
Li ×1 at 0.5000 0.5000 0.0000; neighbours 6 O at 2.09–2.13 Å
Li ×2 at 0.6786 0.5109 0.6732; neighbours 6 O at 1.96–2.16 Å
Li ×1 at 0.0000 0.5000 0.0000; neighbours 6 O at 2.07–2.11 Å
Li ×2 at 0.1751 0.5184 0.6803; neighbours 6 O at 1.99–2.19 Å
Li ×1 at 0.5000 0.0000 0.0000; neighbours 6 O at 1.99–2.03 Å
Mn ×2 at 0.3342 0.0008 0.3261; neighbours 6 O at 1.84–1.98 Å
Co ×2 at 0.8314 0.9996 0.3311; neighbours 6 O at 1.89–1.93 Å
Co ×1 at 0.0000 0.0000 0.0000; neighbours 6 O at 1.91–1.93 Å
O ×2 at 0.0860 0.7754 0.8325; neighbours 2 Co at 1.89–1.91 Å, 4 Li at 1.96–2.11 Å
O ×2 at 0.2690 0.7809 0.5093; neighbours 1 Co at 1.92 Å, 2 Mn at 1.92–1.98 Å, 3 Li at 2.08–2.17 Å
O ×2 at 0.6050 0.7734 0.8287; neighbours 1 Mn at 1.84 Å, 1 Co at 1.93 Å, 4 Li at 1.97–2.13 Å
O ×2 at 0.7686 0.7833 0.5084; neighbours 2 Co at 1.92 Å, 1 Mn at 1.94 Å, 3 Li at 2.08–2.19 Å
O ×2 at 0.9338 0.7782 0.1730; neighbours 1 Mn at 1.91 Å, 2 Co at 1.92 Å, 3 Li at 2.07–2.09 Å
O ×2 at 0.4267 0.7704 0.1849; neighbours 1 Mn at 1.86 Å, 1 Co at 1.92 Å, 4 Li at 1.99–2.11 Å
Volume 191.9 Å³ per formula unit, formation energy -1.952 eV/atom

---

Isostructural M3Co, M = Sm, Tb, Dy, Ho, Er, Yb and Lu, Pnma (No. 62) (±0.05 eV per atom)

compound: Sm3Co, Tb3Co, Dy3Co, Ho3Co, Er3Co, Yb3Co, Lu3Co
a (Å): 7.031, 6.965, 6.936, 6.923, 6.920, 7.387, 6.896
b (Å): 9.524, 9.391, 9.292, 9.224, 9.160, 9.140, 8.938
c (Å): 6.285, 6.225, 6.185, 6.167, 6.152, 6.192, 6.146
volume per formula unit (Å³): 105.2, 101.8, 99.7, 98.4, 97.5, 104.5, 94.7
M–Co distance (Å): 2.69, 2.67, 2.65, 2.64, 2.64, 2.75, 2.62
formation energy (eV per formula unit): -0.43, -0.53, -0.60, -0.63, -0.65, 0.31, -0.66

---

Relaxed crystal structures

Er7Co6Sn23
Space group P-3m1 (No. 164), 36 atoms in the conventional cell
Cell: a = 9.571 Å, c = 9.751 Å
Er ×6 at 0.4805 0.5195 0.3049; neighbours 10 Sn at 3.04–3.33 Å, 2 Co at 3.09 Å, 3 Er at 3.86–4.23 Å
Er ×1 at 0.0000 0.0000 0.0000; neighbours 12 Sn at 3.32 Å, 6 Co at 3.42 Å
Co ×6 at 0.8308 0.1692 0.2003; neighbours 6 Sn at 2.57–2.73 Å, 3 Er at 3.09–3.42 Å
Sn ×6 at 0.1176 0.8824 0.2766; neighbours 2 Co at 2.60 Å, 6 Sn at 2.92–3.38 Å, 3 Er at 3.18–3.33 Å
Sn ×6 at 0.7801 0.2199 0.4576; neighbours 1 Co at 2.65 Å, 4 Er at 3.08–3.20 Å, 4 Sn at 3.10–3.31 Å
Sn ×6 at 0.3474 0.0000 0.0000; neighbours 2 Co at 2.57 Å, 7 Sn at 2.92–3.33 Å, 3 Er at 3.32 Å
Sn ×2 at 0.3333 0.6667 0.1183; neighbours 7 Sn at 2.89–3.33 Å, 3 Er at 3.04 Å
Sn ×2 at 0.3333 0.6667 0.8214; neighbours 3 Co at 2.73 Å, 4 Sn at 2.89–3.31 Å, 3 Er at 3.32 Å
Sn ×1 at 0.0000 0.0000 0.5000; neighbours 6 Sn at 2.92 Å
Volume 773.5 Å³ per formula unit, formation energy -17.65 eV per formula unit

SrCoO3
Space group P2_1/m (No. 11), 20 atoms in the conventional cell
Cell: a = 4.863 Å, b = 5.437 Å, c = 9.468 Å, β = 99.59 °
Sr ×2 at 0.5022 0.2500 0.6614; neighbours 8 O at 2.43–2.79 Å
Sr ×2 at 0.9819 0.7500 0.6568; neighbours 8 O at 2.45–2.88 Å
Co ×2 at 0.5000 0.0000 0.0000; neighbours 6 O at 1.86–1.90 Å
Co ×2 at 0.0012 0.2500 0.9964; neighbours 6 O at 1.87–1.89 Å
O ×4 at 0.2035 0.0011 0.1079; neighbours 3 Co at 1.87–1.90 Å, 2 Sr at 2.76–2.88 Å
O ×2 at 0.7006 0.7500 0.1054; neighbours 3 Co at 1.86 Å, 1 Sr at 2.56 Å
O ×2 at 0.7071 0.2500 0.1010; neighbours 3 Co at 1.86 Å, 1 Sr at 2.53 Å
O ×2 at 0.5483 0.2500 0.4043; neighbours 5 Sr at 2.45–2.79 Å
O ×2 at 0.9662 0.2500 0.5983; neighbours 5 Sr at 2.43–2.77 Å
Volume 61.7 Å³ per formula unit, formation energy -9.33 eV per formula unit